Crystal structures of Mn2InO5 (calculated, ±1.2 kcal/mol)

1) Pbam, 84.7 Å³ per formula unit, energy above the lowest 0.0 kcal/mol; a = 7.612 Å, b = 7.957 Å, c = 5.593 Å
   Mn (0.000, 0.500, 0.756): 6 O at 1.86–1.92 Å, 1 Mn at 2.73 Å
   Mn (0.105, 0.844, 0.000): 6 O at 1.87–2.63 Å
   In (0.154, 0.145, 0.500): 8 O at 2.13–2.95 Å
   O (0.000, 0.000, 0.763): 2 Mn at 1.99 Å, 2 In at 2.21 Å
   O (0.141, 0.691, 0.751): 2 Mn at 1.86 Å, 2 In at 2.13–2.95 Å
   O (0.143, 0.416, 0.500): 2 Mn at 1.92 Å, 2 In at 2.15–2.39 Å
   O (0.129, 0.398, 0.000): 4 Mn at 1.87–2.63 Å
2) Cmcm, 94.0 Å³ per formula unit, energy above the lowest 19.3 kcal/mol; a = 3.895 Å, b = 9.676 Å, c = 9.979 Å
   Mn (0.000, 0.137, 0.055): 6 O at 1.86–2.07 Å
   In (0.000, 0.203, 0.750): 6 O at 2.07–2.25 Å
   O (0.000, 0.046, 0.609): 2 Mn at 1.86 Å, 1 In at 2.07 Å
   O (0.000, 0.313, 0.949): 3 Mn at 2.00 Å, 1 In at 2.25 Å
   O (0.000, 0.211, 0.250): 2 Mn at 2.07 Å, 2 In at 2.12 Å

* * *

Crystal structures of Mn2N (±1.9 kJ/mol)

a) P-3m1, 31.0 Å³ per formula unit, relative energy 8.6 kJ/mol; a = 2.838 Å, c = 4.450 Å
   Mn (0.333, 0.667, 0.244): 3 N at 2.00 Å, 6 Mn at 2.72–2.81 Å
   N (0.000, 0.000, 0.500): 6 Mn at 2.00 Å

b) Pbcn, 30.3 Å³ per formula unit, relative energy 0.0 kJ/mol; a = 4.445 Å, b = 5.612 Å, c = 4.858 Å
   Mn (0.751, 0.877, 0.584): 3 N at 1.94–1.99 Å, 12 Mn at 2.74–2.82 Å
   N (0.000, 0.867, 0.250): 6 Mn at 1.94–1.99 Å